Mixtures of solids and their lowest-energy products at 0 K (computed, from a machine-learned potential)

PbF4 + RhF3: no products of lower energy found
IrI3 + NdI3: no products of lower energy found
25 Nd2Se3 + 12 Np2Se5 = 5 Nd10Se19 + 8 Np3Se5   -4.69 ± 1.2 eV

* * *

Reactions of solids, 0 K

PbF2 + 2 BiF3 -> PbBi2F8   8 ± 1.8 kcal/mol
3 KF + 2 NiF2 -> K3Ni2F7   -28 ± 2 kcal/mol
7 CoO + As2O5 -> Co7As2O12   -76 ± 8 kcal/mol
KCl + 2 GaCl3 -> KGa2Cl7   -18 ± 1.7 kcal/mol
Ag2S + HgS -> Ag2HgS2   0 ± 3 kcal/mol
3 P2O5 + Pr2O3 -> 2 PrP3O9   -178 ± 10 kcal/mol